Relaxed crystal structures (calculated, ±0.03 eV/atom)

Li4Co2MnO7
Space group Cm (No. 8), 56 atoms in the conventional cell
Cell: a = 14.916 Å, b = 2.835 Å, c = 12.710 Å, β = 117.85 °
Li ×2 at 0.1587 0.5000 0.2324; neighbours 6 O at 1.95–2.38 Å
Li ×2 at 0.4124 0.5000 0.6221; neighbours 6 O at 1.97–2.44 Å
Li ×2 at 0.2293 0.0000 0.0870; neighbours 6 O at 1.89–2.28 Å
Li ×2 at 0.5639 0.5000 0.3389; neighbours 5 O at 2.01–2.09 Å
Li ×2 at 0.8532 0.5000 0.7741; neighbours 6 O at 1.90–2.23 Å
Li ×2 at 0.5011 0.0000 0.5039; neighbours 6 O at 1.97–2.41 Å
Li ×2 at 0.7828 0.0000 0.9340; neighbours 6 O at 1.92–2.18 Å
Li ×2 at 0.2859 0.0000 0.4256; neighbours 6 O at 2.08–2.17 Å
Mn ×2 at 0.0004 0.0000 0.0000; neighbours 6 O at 1.87–1.92 Å
Mn ×2 at 0.6451 0.5000 0.7217; neighbours 6 O at 1.83–1.97 Å
Co ×2 at 0.5705 0.0000 0.8600; neighbours 6 O at 1.91 Å
Co ×2 at 0.3594 0.5000 0.3048; neighbours 6 O at 1.78–2.40 Å
Co ×2 at 0.4263 0.0000 0.1360; neighbours 6 O at 1.87–1.99 Å
Co ×2 at 0.7126 0.0000 0.5492; neighbours 6 O at 1.75–2.52 Å
O ×2 at 0.0942 0.5000 0.0222; neighbours 2 Mn at 1.92 Å, 1 Co at 1.92 Å, 3 Li at 2.28–2.38 Å
O ×2 at 0.3984 0.5000 0.4603; neighbours 1 Co at 1.78 Å, 5 Li at 1.97–2.08 Å
O ×2 at 0.6646 0.5000 0.8857; neighbours 2 Co at 1.91 Å, 1 Mn at 1.97 Å, 3 Li at 2.12–2.27 Å
O ×2 at 0.5236 0.5000 0.1581; neighbours 1 Mn at 1.87 Å, 2 Co at 1.95 Å, 3 Li at 2.09–2.28 Å
O ×2 at 0.3161 0.0000 0.6096; neighbours 4 Li at 1.90–2.17 Å, 2 Co at 1.97 Å
O ×2 at 0.4554 0.0000 0.2956; neighbours 3 Co at 1.87–2.06 Å, 3 Li at 2.02–2.41 Å
O ×2 at 0.7398 0.0000 0.7606; neighbours 2 Mn at 1.90 Å, 3 Li at 1.99–2.15 Å, 1 Co at 2.52 Å
O ×2 at 0.6724 0.0000 0.3957; neighbours 1 Co at 1.75 Å, 5 Li at 1.99–2.10 Å
O ×2 at 0.4761 0.5000 0.8376; neighbours 1 Mn at 1.92 Å, 2 Co at 1.92 Å, 3 Li at 2.15–2.44 Å
O ×2 at 0.2535 0.0000 0.2471; neighbours 4 Li at 1.89–2.09 Å, 2 Co at 1.99 Å
O ×2 at 0.6175 0.5000 0.5658; neighbours 1 Mn at 1.83 Å, 2 Co at 2.09 Å, 2 Li at 2.09 Å
O ×2 at 0.9051 0.5000 0.9697; neighbours 2 Mn at 1.91 Å, 1 Co at 1.99 Å, 3 Li at 2.18–2.23 Å
O ×2 at 0.5492 0.0000 0.6992; neighbours 1 Co at 1.92 Å, 2 Mn at 1.94 Å, 3 Li at 2.24–2.29 Å
O ×2 at 0.3326 0.5000 0.1032; neighbours 3 Co at 1.90–2.40 Å, 3 Li at 1.92–2.03 Å
Volume 118.8 Å³ per formula unit, formation energy -1.842 eV/atom

Li4CoMn3O8
Space group P-1 (No. 2), 16 atoms in the conventional cell
Cell: a = 4.955 Å, b = 4.996 Å, c = 5.954 Å, α = 101.74 °, β = 94.20 °, γ = 100.85 °
Li ×2 at 0.7622 0.4999 0.1177; neighbours 6 O at 2.03–2.26 Å
Li ×2 at 0.7340 0.5211 0.6543; neighbours 5 O at 1.99–2.09 Å
Mn ×1 at 0.0000 0.0000 0.5000; neighbours 6 O at 1.92–2.23 Å, 2 Mn at 2.80 Å
Mn ×2 at 0.5004 0.9922 0.2423; neighbours 6 O at 1.90–2.29 Å, 1 Mn at 2.80 Å
Co ×1 at 0.0000 0.0000 0.0000; neighbours 6 O at 1.92–1.96 Å
O ×2 at 0.8628 0.2347 0.8169; neighbours 2 Mn at 1.90–2.23 Å, 1 Co at 1.93 Å, 3 Li at 2.03–2.15 Å
O ×2 at 0.8809 0.2037 0.2799; neighbours 2 Mn at 1.94 Å, 1 Co at 1.96 Å, 2 Li at 2.07–2.09 Å
O ×2 at 0.3649 0.2328 0.0716; neighbours 2 Mn at 1.91–2.19 Å, 1 Co at 1.92 Å, 3 Li at 1.99–2.12 Å
O ×2 at 0.3637 0.2341 0.5681; neighbours 3 Mn at 1.92–2.29 Å, 3 Li at 2.06–2.26 Å
Volume 140.8 Å³ per formula unit, formation energy -2.070 eV/atom

Li7Co3Mn2O12
Space group P1 (No. 1), 24 atoms in the conventional cell
Cell: a = 2.850 Å, b = 4.887 Å, c = 14.171 Å, α = 88.74 °, β = 88.79 °, γ = 89.02 °
Li ×1 at 0.0027 0.6643 0.8293; neighbours 6 O at 2.03–2.19 Å
Li ×1 at 0.4909 0.5154 0.4874; neighbours 6 O at 2.01–2.21 Å
Li ×1 at 0.0132 0.3376 0.1821; neighbours 6 O at 1.89–2.39 Å
Li ×1 at 0.5169 0.1693 0.8259; neighbours 6 O at 1.96–2.20 Å
Li ×1 at 0.9784 0.0010 0.4871; neighbours 6 O at 1.91–2.39 Å
Li ×1 at 0.5188 0.8172 0.1924; neighbours 6 O at 1.90–2.47 Å
Li ×1 at 0.9993 0.6652 0.3348; neighbours 6 O at 1.95–2.08 Å
Mn ×1 at 0.9988 0.9925 0.0008; neighbours 6 O at 1.90–1.96 Å
Mn ×1 at 0.4966 0.8384 0.6636; neighbours 6 O at 1.89–2.16 Å
Co ×1 at 0.4981 0.4933 0.0001; neighbours 6 O at 1.92–1.94 Å
Co ×1 at 0.0018 0.3391 0.6661; neighbours 6 O at 1.91–1.95 Å
Co ×1 at 0.4974 0.1675 0.3337; neighbours 6 O at 1.81–1.94 Å
O ×1 at 0.5074 0.8302 0.9263; neighbours 1 Co at 1.93 Å, 2 Mn at 1.94–1.96 Å, 3 Li at 2.11–2.19 Å
O ×1 at 0.9577 0.6621 0.5876; neighbours 2 Mn at 1.89–2.10 Å, 1 Co at 1.91 Å, 3 Li at 2.11–2.18 Å
O ×1 at 0.5009 0.4713 0.2556; neighbours 1 Co at 1.83 Å, 5 Li at 1.89–2.08 Å
O ×1 at 0.0070 0.3308 0.9280; neighbours 2 Co at 1.93 Å, 1 Mn at 1.93 Å, 3 Li at 2.12–2.20 Å
O ×1 at 0.5144 0.1832 0.5956; neighbours 2 Co at 1.91 Å, 1 Mn at 1.92 Å, 3 Li at 2.20–2.39 Å
O ×1 at 0.0074 0.0146 0.2595; neighbours 4 Li at 1.90–1.99 Å, 2 Co at 1.93 Å
O ×1 at 0.4925 0.5000 0.7403; neighbours 2 Co at 1.94 Å, 1 Mn at 1.96 Å, 3 Li at 2.00–2.12 Å
O ×1 at 0.9878 0.3187 0.4062; neighbours 2 Co at 1.91 Å, 4 Li at 1.91–2.11 Å
O ×1 at 0.4903 0.1545 0.0711; neighbours 2 Mn at 1.91–1.93 Å, 1 Co at 1.92 Å, 3 Li at 2.25–2.39 Å
O ×1 at 0.0412 0.0116 0.7459; neighbours 2 Mn at 1.92–2.16 Å, 1 Co at 1.94 Å, 3 Li at 1.96–2.05 Å
O ×1 at 0.4927 0.8658 0.4103; neighbours 1 Co at 1.81 Å, 5 Li at 1.91–2.06 Å
O ×1 at 0.9878 0.6561 0.0702; neighbours 1 Mn at 1.90 Å, 2 Co at 1.92 Å, 3 Li at 2.20–2.47 Å
Volume 197.3 Å³ per formula unit, formation energy -1.852 eV/atom

Li3Co2MnO6
Space group P-1 (No. 2), 24 atoms in the conventional cell
Cell: a = 4.977 Å, b = 5.004 Å, c = 8.558 Å, α = 73.33 °, β = 89.99 °, γ = 80.40 °
Li ×2 at 0.2549 0.9956 0.2546; neighbours 6 O at 1.98–2.18 Å
Li ×2 at 0.7491 0.0037 0.0850; neighbours 6 O at 2.00–2.16 Å
Li ×2 at 0.2477 0.9938 0.5835; neighbours 6 O at 1.99–2.18 Å
Mn ×1 at 0.5000 0.5000 0.5000; neighbours 6 O at 1.92 Å
Mn ×1 at 0.0000 0.5000 0.0000; neighbours 6 O at 1.91–1.93 Å
Co ×2 at 0.5003 0.5003 0.1656; neighbours 6 O at 1.92–1.94 Å
Co ×2 at 0.9995 0.5000 0.6636; neighbours 6 O at 2.03–2.07 Å
O ×2 at 0.8505 0.2594 0.5405; neighbours 1 Mn at 1.92 Å, 3 Li at 1.98–2.16 Å, 2 Co at 2.03 Å
O ×2 at 0.3653 0.2837 0.0362; neighbours 1 Mn at 1.93 Å, 2 Co at 1.94 Å, 3 Li at 2.13 Å
O ×2 at 0.8633 0.2758 0.1932; neighbours 1 Mn at 1.91 Å, 2 Co at 1.94–2.07 Å, 3 Li at 2.00–2.17 Å
O ×2 at 0.3921 0.2738 0.7051; neighbours 2 Co at 1.93–2.06 Å, 1 Mn at 1.93 Å, 3 Li at 1.99–2.18 Å
O ×2 at 0.8620 0.2767 0.8819; neighbours 1 Mn at 1.91 Å, 2 Co at 1.93–2.07 Å, 3 Li at 2.02–2.18 Å
O ×2 at 0.3936 0.2761 0.3704; neighbours 1 Mn at 1.92 Å, 2 Co at 1.92–2.06 Å, 3 Li at 2.01–2.17 Å
Volume 100.5 Å³ per formula unit, formation energy -1.872 eV/atom